Bond lengths by coordination number (computed)

bond      neighbours  average length, median (Å)  average length, middle 80% (Å)  crystals  example
Li(I)–Te  4           2.76                        2.71–3.05                       4         LiGaTe2

---

Solid-state reactions, energies at 0 K

3 Li2Te + Gd2O3 → 3 Li2O + Gd2Te3
Formation energies (kcal/mol): Li2Te −83.1; Gd2O3 −439.6; Li2O −143.6; Gd2Te3 −189.0.
ΔE = 3×(−143.6) + 1×(−189.0) − 3×(−83.1) − 1×(−439.6) ≈ 69 ± 10 kcal/mol

3 SrF2 + 2 YCl3 → 3 SrCl2 + 2 YF3
Formation energies (kcal/mol): SrF2 −294.4; YCl3 −243.3; SrCl2 −200.2; YF3 −414.5.
ΔE = 3×(−200.2) + 2×(−414.5) − 3×(−294.4) − 2×(−243.3) ≈ −60 ± 3 kcal/mol

---

Crystal structures (±3 kJ/mol per atom)

Li4TiTe3O12
Space group P2 (No. 3), 20 atoms in the conventional cell
Cell: a = 4.963 Å, b = 8.752 Å, c = 5.096 Å, β = 95.03 °
Li ×1 at 0.5000 0.3081 0.5000; neighbours 4 O at 1.93–2.04 Å
Li ×1 at 0.0000 0.1295 0.5000; neighbours 4 O at 1.96–2.17 Å
Li ×1 at 0.5000 0.6979 0.0000; neighbours 6 O at 1.95–2.42 Å
Li ×1 at 0.0000 0.8570 0.0000; neighbours 4 O at 1.92–2.31 Å
Ti ×1 at 0.5000 0.8947 0.5000; neighbours 6 O at 1.94–2.01 Å
Te ×1 at 0.0000 0.5993 0.5000; neighbours 6 O at 1.89–1.94 Å
Te ×1 at 0.5000 0.0792 0.0000; neighbours 6 O at 1.88–1.97 Å
Te ×1 at 0.0000 0.4003 0.0000; neighbours 6 O at 2.04–2.42 Å
O ×2 at 0.7686 0.7460 0.6355; neighbours 1 Te at 1.89 Å, 1 Ti at 1.95 Å, 2 Li at 2.31–2.42 Å
O ×2 at 0.7826 0.4435 0.6452; neighbours 2 Te at 1.93–2.06 Å, 1 Li at 1.93 Å
O ×2 at 0.7211 0.0504 0.7120; neighbours 1 Te at 1.92 Å, 1 Li at 1.96 Å, 1 Ti at 2.01 Å
O ×2 at 0.2057 0.5726 0.8383; neighbours 2 Te at 1.94–2.04 Å, 1 Li at 1.95 Å
O ×2 at 0.3044 0.9108 0.8117; neighbours 2 Li at 1.92–2.27 Å, 1 Ti at 1.94 Å, 1 Te at 1.97 Å
O ×2 at 0.2933 0.2232 0.7978; neighbours 2 Te at 1.88–2.42 Å, 2 Li at 2.04–2.17 Å
Volume 220.5 Å³ per formula unit, formation energy -3571 kJ/mol

Li2TiTeO6
Space group Pnn2 (No. 34), 20 atoms in the conventional cell
Cell: a = 4.861 Å, b = 5.043 Å, c = 8.374 Å
Li ×2 at 0.0000 0.5000 0.3041; neighbours 6 O at 1.94–2.35 Å
Li ×2 at 0.5000 0.5000 0.1750; neighbours 6 O at 1.91–2.43 Å
Ti ×2 at 0.0000 0.5000 0.8916; neighbours 6 O at 1.92–2.04 Å
Te ×2 at 0.5000 0.5000 0.5865; neighbours 6 O at 1.89–1.94 Å
O ×4 at 0.2582 0.6485 0.7431; neighbours 1 Te at 1.91 Å, 1 Ti at 1.92 Å, 2 Li at 2.19–2.25 Å
O ×4 at 0.2947 0.6748 0.4185; neighbours 1 Ti at 1.93 Å, 2 Li at 1.94–2.43 Å, 1 Te at 1.94 Å
O ×4 at 0.2025 0.6815 0.0745; neighbours 1 Te at 1.89 Å, 2 Li at 1.91–2.35 Å, 1 Ti at 2.04 Å
Volume 102.6 Å³ per formula unit, formation energy -2150 kJ/mol

Li3Tm3Te2O12
Space group Ia-3d (No. 230), 160 atoms in the conventional cell
Cell: a = 12.143 Å
Li ×24 at 0.3750 0.0000 0.2500; neighbours 4 O at 1.86 Å
Tm ×24 at 0.6250 0.5000 0.7500; neighbours 8 O at 2.32–2.41 Å
Te ×16 at 0.5000 0.5000 0.5000; neighbours 6 O at 1.92 Å
O ×96 at 0.6038 0.6959 0.7762; neighbours 1 Li at 1.86 Å, 1 Te at 1.92 Å, 2 Tm at 2.32–2.41 Å
Volume 223.8 Å³ per formula unit, formation energy -5112 kJ/mol

---

Solid-state reactions, energies at 0 K

Li2Te + Rb2Se ⟶ Li2Se + Rb2Te
Formation energies (kJ/mol): Li2Te -348; Rb2Se -362; Li2Se -421; Rb2Te -340.
ΔE = 1×(-421) + 1×(-340) − 1×(-348) − 1×(-362) = -51 ± 17 kJ/mol

AlBr3 + GdN ⟶ AlN + GdBr3
Formation energies (kJ/mol): AlBr3 -497.3; GdN -337.3; AlN -314.6; GdBr3 -810.7.
ΔE = 1×(-314.6) + 1×(-810.7) − 1×(-497.3) − 1×(-337.3) ≈ -291 ± 20 kJ/mol